## Crystal structures (computed, from a machine-learned potential, ±5 kJ/mol per atom)

### C5H14ClN3O2S
Space group Pbcn (No. 60), 208 atoms in the conventional cell
Cell: a = 15.550 Å, b = 9.250 Å, c = 14.032 Å
H ×8 at 0.9331 0.1320 0.8537; neighbours 1 N at 1.02 Å
H ×8 at 0.0431 0.1470 0.8693; neighbours 1 N at 1.02 Å
H ×8 at 0.0810 0.3741 0.9129; neighbours 1 C at 1.09 Å
H ×8 at 0.1254 0.4295 0.0236; neighbours 1 C at 1.09 Å
H ×8 at 0.1574 0.2632 0.9716; neighbours 1 C at 1.09 Å
H ×8 at 0.8701 0.9802 0.9563; neighbours 1 C at 1.09 Å
H ×8 at 0.7997 0.0206 0.0516; neighbours 1 C at 1.09 Å
H ×8 at 0.7916 0.1167 0.9415; neighbours 1 C at 1.09 Å
H ×8 at 0.9011 0.3624 0.1112; neighbours 1 C at 1.08 Å
H ×8 at 0.7971 0.3024 0.0807; neighbours 1 C at 1.09 Å
H ×8 at 0.8554 0.2114 0.1712; neighbours 1 C at 1.09 Å
H ×8 at 0.0051 0.1647 0.1629; neighbours 1 C at 1.09 Å
H ×8 at 0.1140 0.2127 0.1465; neighbours 1 C at 1.09 Å
H ×8 at 0.0382 0.3488 0.1747; neighbours 1 C at 1.09 Å
C ×8 at 0.9706 0.1977 0.9873; neighbours 3 N at 1.33–1.34 Å
C ×8 at 0.1034 0.3370 0.9821; neighbours 3 H at 1.09 Å, 1 N at 1.45 Å
C ×8 at 0.8355 0.0664 0.9921; neighbours 3 H at 1.09 Å, 1 N at 1.45 Å
C ×8 at 0.8609 0.2675 0.1032; neighbours 3 H at 1.08 Å, 1 N at 1.46 Å
C ×8 at 0.0478 0.2482 0.1358; neighbours 3 H at 1.09 Å, 1 N at 1.46 Å
S ×8 at 0.7011 0.1181 0.2794; neighbours 2 O at 1.44 Å
N ×8 at 0.9832 0.1536 0.8982; neighbours 2 H at 1.02 Å, 1 C at 1.33 Å
N ×8 at 0.8958 0.1713 0.0307; neighbours 3 C at 1.34–1.46 Å
N ×8 at 0.0336 0.2680 0.0339; neighbours 3 C at 1.34–1.46 Å
Cl ×8 at 0.6520 0.4114 0.2306
O ×8 at 0.7092 0.1310 0.3815; neighbours 1 S at 1.44 Å
O ×8 at 0.6264 0.0403 0.2468; neighbours 1 S at 1.44 Å
Volume 252.3 Å³ per formula unit, formation energy -820 kJ/mol

### Li4Ni3Mn2NbP6O24
Space group P1 (No. 1), 40 atoms in the conventional cell
Cell: a = 8.144 Å, b = 8.151 Å, c = 8.375 Å, α = 69.29 °, β = 68.37 °, γ = 61.98 °
Li ×1 at 0.7127 0.3744 0.8473; neighbours 5 O at 1.93–2.36 Å
Li ×1 at 0.2892 0.6203 0.1059; neighbours 4 O at 1.86–2.12 Å
Li ×1 at 0.6167 0.8933 0.2197; neighbours 4 O at 1.92–2.07 Å
Li ×1 at 0.9008 0.2889 0.1238; neighbours 4 O at 1.86–2.08 Å
Mn ×1 at 0.1450 0.0139 0.8873; neighbours 6 O at 2.03–2.49 Å
Mn ×1 at 0.4720 0.4201 0.6148; neighbours 4 O at 1.96–2.13 Å
Nb ×1 at 0.8805 0.8773 0.4473; neighbours 7 O at 1.99–2.30 Å
Ni ×1 at 0.1737 0.1458 0.4993; neighbours 5 O at 1.91–2.23 Å
Ni ×1 at 0.3123 0.3011 0.0260; neighbours 5 O at 1.96–2.22 Å
Ni ×1 at 0.6431 0.6532 0.0333; neighbours 6 O at 1.98–2.27 Å
P ×1 at 0.0642 0.4557 0.7392; neighbours 4 O at 1.53–1.54 Å
P ×1 at 0.4814 0.7780 0.6962; neighbours 4 O at 1.51–1.56 Å
P ×1 at 0.7487 0.0318 0.8300; neighbours 4 O at 1.50–1.55 Å
P ×1 at 0.2257 0.9367 0.2218; neighbours 4 O at 1.50–1.56 Å
P ×1 at 0.5365 0.2667 0.2682; neighbours 4 O at 1.50–1.56 Å
P ×1 at 0.9298 0.5255 0.2857; neighbours 4 O at 1.51–1.56 Å
O ×1 at 0.1238 0.5034 0.1507; neighbours 1 P at 1.54 Å, 1 Li at 1.86 Å, 1 Ni at 1.96 Å
O ×1 at 0.1921 0.1196 0.0706; neighbours 1 P at 1.56 Å, 1 Ni at 2.00 Å, 1 Li at 2.08 Å, 1 Mn at 2.22 Å
O ×1 at 0.1591 0.2589 0.6927; neighbours 1 P at 1.54 Å, 1 Ni at 2.07 Å, 1 Mn at 2.11 Å
O ×1 at 0.5426 0.4164 0.0922; neighbours 1 P at 1.55 Å, 2 Li at 1.94–2.05 Å, 1 Ni at 2.27 Å
O ×1 at 0.0335 0.6190 0.5774; neighbours 1 P at 1.53 Å, 1 Nb at 2.02 Å
O ×1 at 0.2080 0.4680 0.8092; neighbours 1 P at 1.54 Å, 1 Ni at 2.04 Å, 1 Mn at 2.12 Å
O ×1 at 0.2832 0.8929 0.6552; neighbours 1 P at 1.54 Å, 1 Ni at 1.99 Å, 1 Mn at 2.17 Å
O ×1 at 0.5658 0.5730 0.6780; neighbours 1 P at 1.52 Å, 1 Li at 1.97 Å, 1 Mn at 2.02 Å
O ×1 at 0.1060 0.9957 0.3963; neighbours 1 P at 1.52 Å, 1 Ni at 2.07 Å, 1 Nb at 2.30 Å
O ×1 at 0.5507 0.2022 0.8390; neighbours 1 P at 1.55 Å, 1 Ni at 2.01 Å, 1 Mn at 2.13 Å, 1 Li at 2.36 Å
O ×1 at 0.1173 0.8361 0.1995; neighbours 1 P at 1.55 Å, 1 Li at 1.88 Å, 1 Nb at 2.25 Å, 1 Mn at 2.49 Å
O ×1 at 0.4207 0.1586 0.2681; neighbours 1 P at 1.56 Å, 1 Li at 2.07 Å, 2 Ni at 2.22 Å
O ×1 at 0.6100 0.8840 0.5823; neighbours 1 P at 1.51 Å, 1 Nb at 2.06 Å
O ×1 at 0.8776 0.1029 0.8577; neighbours 1 P at 1.53 Å, 1 Li at 1.97 Å, 1 Mn at 2.03 Å
O ×1 at 0.4322 0.8100 0.2187; neighbours 1 P at 1.50 Å, 1 Li at 1.92 Å, 1 Ni at 2.09 Å
O ×1 at 0.8195 0.9983 0.6426; neighbours 1 P at 1.54 Å, 1 Nb at 1.99 Å
O ×1 at 0.4444 0.3630 0.4199; neighbours 1 P at 1.50 Å, 1 Mn at 1.96 Å
O ×1 at 0.7476 0.1259 0.2696; neighbours 1 P at 1.56 Å, 1 Li at 2.02 Å, 1 Nb at 2.12 Å
O ×1 at 0.7938 0.5056 0.2140; neighbours 1 P at 1.53 Å, 1 Li at 1.86 Å, 1 Ni at 1.99 Å
O ×1 at 0.9569 0.3746 0.4528; neighbours 1 P at 1.51 Å, 1 Ni at 1.91 Å
O ×1 at 0.4367 0.7782 0.8941; neighbours 1 P at 1.56 Å, 1 Ni at 2.05 Å, 1 Li at 2.12 Å, 1 Mn at 2.25 Å
O ×1 at 0.8350 0.7291 0.3220; neighbours 1 P at 1.56 Å, 1 Li at 1.94 Å, 1 Nb at 2.07 Å
O ×1 at 0.7357 0.8590 0.9711; neighbours 1 P at 1.50 Å, 1 Ni at 1.98 Å, 1 Li at 2.01 Å
O ×1 at 0.8757 0.4662 0.8802; neighbours 1 P at 1.54 Å, 2 Li at 1.93–2.06 Å, 1 Ni at 2.11 Å
Volume 445.1 Å³ per formula unit, formation energy -9144 kJ/mol

### Li2HIO
Space group Pnma (No. 62), 20 atoms in the conventional cell
Cell: a = 10.313 Å, b = 5.534 Å, c = 6.583 Å
Li ×8 at 0.3905 0.0005 0.5598; neighbours 2 O at 1.92 Å, 2 I at 2.78–2.80 Å
H ×4 at 0.0490 0.2500 0.7782; neighbours 1 O at 0.97 Å
I ×4 at 0.1751 0.2500 0.4153; neighbours 4 Li at 2.78–2.80 Å
O ×4 at 0.0191 0.2500 0.9172; neighbours 1 H at 0.97 Å, 4 Li at 1.92 Å
Volume 93.9 Å³ per formula unit, formation energy -784 kJ/mol

### Cs2Ba2O3
Space group P2_1/c (No. 14), 14 atoms in the conventional cell
Cell: a = 7.397 Å, b = 7.609 Å, c = 7.702 Å, β = 118.61 °
Cs ×4 at 0.8491 0.6560 0.5896; neighbours 6 O at 2.94–4.05 Å
Ba ×4 at 0.6630 0.3719 0.9277; neighbours 4 O at 2.48–2.60 Å
O ×2 at 0.0000 0.5000 0.0000; neighbours 2 Ba at 2.48 Å, 4 Cs at 3.04 Å
O ×4 at 0.6391 0.0832 0.7513; neighbours 3 Ba at 2.54–2.60 Å, 4 Cs at 2.94–4.05 Å
Volume 190.3 Å³ per formula unit, formation energy -1415 kJ/mol

### Na17W20O60
Space group Cmmm (No. 65), 194 atoms in the conventional cell
Cell: a = 15.415 Å, b = 38.538 Å, c = 3.853 Å
Na ×8 at 0.7524 0.2992 0.0000; neighbours 12 O at 2.68–2.77 Å
Na ×4 at 0.5000 0.2982 0.0000; neighbours 12 O at 2.65–2.78 Å
Na ×8 at 0.7502 0.1003 0.0000; neighbours 12 O at 2.70–2.74 Å
Na ×4 at 0.5000 0.1020 0.0000; neighbours 12 O at 2.65–2.78 Å
Na ×4 at 0.2453 0.0000 0.0000; neighbours 12 O at 2.65–2.78 Å
Na ×4 at 0.0000 0.0985 0.0000; neighbours 12 O at 2.66–2.77 Å
Na ×2 at 0.5000 0.0000 0.0000; neighbours 12 O at 2.72 Å
W ×8 at 0.8762 0.2506 0.5000; neighbours 6 O at 1.90–1.95 Å
W ×8 at 0.6235 0.1507 0.5000; neighbours 6 O at 1.90–1.95 Å
W ×8 at 0.6254 0.9498 0.5000; neighbours 6 O at 1.92 Å
W ×8 at 0.1253 0.1500 0.5000; neighbours 6 O at 1.92 Å
W ×8 at 0.1235 0.9506 0.5000; neighbours 6 O at 1.90–1.95 Å
O ×8 at 0.8739 0.2495 0.0000; neighbours 2 W at 1.93 Å, 3 Na at 2.68–2.71 Å
O ×8 at 0.6260 0.1496 0.0000; neighbours 2 W at 1.93 Å, 3 Na at 2.67–2.72 Å
O ×8 at 0.6251 0.0501 0.0000; neighbours 2 W at 1.93 Å, 4 Na at 2.73–2.78 Å
O ×8 at 0.1252 0.1499 0.0000; neighbours 2 W at 1.93 Å, 4 Na at 2.71–2.78 Å
O ×8 at 0.1261 0.0504 0.0000; neighbours 2 W at 1.93 Å, 3 Na at 2.68–2.71 Å
O ×8 at 0.8753 0.1999 0.5000; neighbours 2 W at 1.92–1.95 Å, 4 Na at 2.72–2.75 Å
O ×4 at 0.7500 0.2500 0.5000; neighbours 2 W at 1.95 Å, 4 Na at 2.70 Å
O ×8 at 0.7500 0.1501 0.5000; neighbours 2 W at 1.92–1.95 Å, 4 Na at 2.72–2.75 Å
O ×8 at 0.6271 0.2000 0.5000; neighbours 2 W at 1.90 Å, 2 Na at 2.68 Å
O ×4 at 0.5000 0.1492 0.5000; neighbours 2 W at 1.90 Å, 2 Na at 2.65 Å
O ×8 at 0.7500 0.0499 0.5000; neighbours 2 W at 1.92–1.95 Å, 4 Na at 2.72 Å
O ×8 at 0.6250 0.1000 0.5000; neighbours 2 W at 1.92–1.95 Å, 4 Na at 2.73 Å
O ×4 at 0.6246 0.0000 0.5000; neighbours 2 W at 1.93 Å, 4 Na at 2.72–2.78 Å
O ×4 at 0.5000 0.2510 0.5000; neighbours 2 W at 1.91 Å, 2 Na at 2.65 Å
O ×4 at 0.5000 0.9500 0.5000; neighbours 2 W at 1.93 Å, 4 Na at 2.72–2.78 Å
O ×8 at 0.1250 0.1001 0.5000; neighbours 2 W at 1.92–1.95 Å, 4 Na at 2.72 Å
O ×4 at 0.1270 0.0000 0.5000; neighbours 2 W at 1.90 Å, 2 Na at 2.65 Å
O ×4 at 0.0000 0.1500 0.5000; neighbours 2 W at 1.93 Å, 4 Na at 2.77 Å
O ×4 at 0.0000 0.9490 0.5000; neighbours 2 W at 1.90 Å, 2 Na at 2.66 Å
Volume 1144.6 Å³ per formula unit, formation energy -21024 kJ/mol

### BaNb8O14
Space group Pbca (No. 61), 184 atoms in the conventional cell
Cell: a = 9.858 Å, b = 10.060 Å, c = 23.959 Å
Ba ×8 at 0.5260 0.4923 0.6402; neighbours 11 O at 2.70–3.37 Å
Nb ×8 at 0.8933 0.1035 0.8209; neighbours 5 O at 2.02–2.46 Å, 3 Nb at 2.73–2.82 Å
Nb ×8 at 0.1190 0.8486 0.5035; neighbours 6 O at 1.91–2.17 Å
Nb ×8 at 0.8761 0.6644 0.3852; neighbours 4 O at 1.99–2.09 Å, 3 Nb at 2.78–2.79 Å
Nb ×8 at 0.8815 0.4162 0.5663; neighbours 5 O at 2.02–2.16 Å, 4 Nb at 2.71–2.85 Å
Nb ×8 at 0.0972 0.9067 0.8185; neighbours 5 O at 2.06–2.44 Å, 3 Nb at 2.77–2.82 Å
Nb ×8 at 0.3861 0.4150 0.0653; neighbours 5 O at 2.02–2.16 Å, 4 Nb at 2.73–2.85 Å
Nb ×8 at 0.3687 0.6558 0.8822; neighbours 5 O at 2.07–2.18 Å, 3 Nb at 2.71–2.82 Å
Nb ×8 at 0.1523 0.1644 0.7480; neighbours 6 O at 1.81–2.14 Å
O ×8 at 0.9594 0.7456 0.6862; neighbours 3 Nb at 2.04–2.09 Å, 1 Ba at 2.72 Å
O ×8 at 0.0032 0.5171 0.7423; neighbours 3 Nb at 2.02–2.14 Å, 1 Ba at 2.84 Å
O ×8 at 0.7333 0.0651 0.6847; neighbours 3 Nb at 2.06–2.10 Å, 1 Ba at 2.70 Å
O ×8 at 0.7634 0.0725 0.5604; neighbours 3 Nb at 2.07–2.13 Å, 1 Ba at 2.94 Å
O ×8 at 0.7886 0.5245 0.8001; neighbours 2 Nb at 1.91–2.02 Å, 1 Ba at 2.76 Å
O ×8 at 0.2211 0.8031 0.1200; neighbours 3 Nb at 2.02–2.07 Å
O ×8 at 0.0004 0.2563 0.0618; neighbours 3 Nb at 1.99–2.17 Å, 1 Ba at 3.16 Å
O ×4 at 0.5000 0.0000 0.0000; neighbours 2 Nb at 1.92 Å, 2 Ba at 3.37 Å
O ×8 at 0.1964 0.7334 0.2464; neighbours 3 Nb at 1.81–2.46 Å
O ×8 at 0.2592 0.0701 0.0604; neighbours 3 Nb at 1.99–2.12 Å, 1 Ba at 3.31 Å
O ×8 at 0.4958 0.7377 0.4395; neighbours 3 Nb at 2.02–2.15 Å, 1 Ba at 3.01 Å
O ×8 at 0.0424 0.2491 0.6862; neighbours 3 Nb at 2.02–2.10 Å, 1 Ba at 2.89 Å
O ×8 at 0.7781 0.1878 0.0001; neighbours 3 Nb at 1.91–2.16 Å
O ×4 at 0.0000 0.5000 0.5000; neighbours 4 Nb at 2.11–2.14 Å
O ×8 at 0.2314 0.8246 0.8745; neighbours 3 Nb at 2.02–2.18 Å, 1 Ba at 2.95 Å
Volume 297.0 Å³ per formula unit, formation energy -5864 kJ/mol

### DyIn3
Space group Pm-3m (No. 221), 4 atoms in the conventional cell
Cell: a = 4.552 Å
Dy ×1 at 0.0000 0.0000 0.0000; neighbours 12 In at 3.22 Å, 6 Dy at 4.55 Å
In ×3 at 0.5000 0.0000 0.5000; neighbours 8 In at 3.22 Å, 4 Dy at 3.22 Å
Volume 94.3 Å³ per formula unit, formation energy -210 kJ/mol

### Mg6LaNi
Space group Amm2 (No. 38), 16 atoms in the conventional cell
Cell: a = 4.875 Å, b = 5.834 Å, c = 13.226 Å
La ×2 at 0.0000 0.5000 0.2001; neighbours 2 Ni at 3.15 Å, 14 Mg at 3.25–3.96 Å, 2 La at 4.87 Å
Mg ×4 at 0.0000 0.2493 0.4437; neighbours 1 Ni at 2.65 Å, 6 Mg at 2.91–3.04 Å, 2 La at 3.54–3.69 Å
Mg ×4 at 0.5000 0.7571 0.0777; neighbours 6 Mg at 2.83–3.18 Å, 2 Ni at 2.85 Å, 2 La at 3.29 Å
Mg ×2 at 0.5000 0.0000 0.2833; neighbours 4 Mg at 3.07–3.10 Å, 4 La at 3.96 Å
Mg ×2 at 0.5000 0.5000 0.3625; neighbours 8 Mg at 3.04–3.18 Å, 2 La at 3.25 Å
Ni ×2 at 0.0000 0.0000 0.1112; neighbours 6 Mg at 2.65–2.85 Å, 2 La at 3.15 Å
Volume 188.1 Å³ per formula unit, formation energy 18 kJ/mol

---

## Lowest-energy products of mixtures of solids, 0 K

CCl3 + Au → C + AuCl3   −10 ± 10 kJ/mol
CuTe + Bi2Te3: no products of lower energy found
HfF4 + SmF3: no products of lower energy found
2 TlCl3 + Au → TlCl2 + TlAuCl4   −22 ± 17 kJ/mol